# Relaxed crystal structure (computed, from a machine-learned potential, ±3 kJ/mol per atom)

### MgLa4Ti4O10
Space group Cm (No. 8), 38 atoms in the conventional cell
Cell: a = 7.896 Å, b = 16.318 Å, c = 5.655 Å, β = 134.16 °
La ×4; neighbours 10 O at 2.37–3.29 Å
La ×4; neighbours 9 O at 2.41–3.39 Å
Mg ×2; neighbours 2 O at 1.90–2.05 Å
Ti ×4; neighbours 6 O at 2.00–2.06 Å
Ti ×2; neighbours 4 O at 2.10–2.23 Å, 1 Ti at 2.87 Å
Ti ×2; neighbours 3 O at 1.99–2.07 Å, 1 Ti at 2.87 Å
O ×4; neighbours 2 Ti at 2.00 Å, 4 La at 2.49–3.29 Å
O ×4; neighbours 2 Ti at 2.00–2.05 Å, 4 La at 2.41–2.99 Å
O ×4; neighbours 2 Ti at 2.05–2.10 Å, 4 La at 2.47–3.34 Å
O ×4; neighbours 2 Ti at 2.06–2.07 Å, 4 La at 2.50–3.30 Å
O ×2; neighbours 1 Mg at 1.90 Å, 1 Ti at 2.23 Å, 2 La at 2.37 Å
O ×2; neighbours 2 Ti at 1.99–2.17 Å, 1 Mg at 2.05 Å, 4 La at 2.68–3.39 Å
Volume 261.3 Å³ per formula unit, formation energy -5227 kJ/mol